Relaxed crystal structure (computed, from a machine-learned potential, ±0.7 kcal/mol per atom)

### LiSbP4O12
Space group P2_1/c (No. 14), 72 atoms in the conventional cell
Cell: a = 7.183 Å, b = 12.960 Å, c = 11.206 Å, β = 118.34 °
Li ×4 at 0.4927 0.1040 0.5328; neighbours 5 O at 1.90–2.41 Å
Sb ×4 at 0.0049 0.8135 0.5401; neighbours 4 O at 2.00–2.34 Å
P ×4 at 0.0895 0.3868 0.7005; neighbours 4 O at 1.48–1.60 Å
P ×4 at 0.0197 0.6024 0.7072; neighbours 4 O at 1.45–1.59 Å
P ×4 at 0.3595 0.1452 0.7585; neighbours 4 O at 1.45–1.62 Å
P ×4 at 0.4662 0.9370 0.7264; neighbours 4 O at 1.48–1.61 Å
O ×4 at 0.9258 0.6796 0.5917; neighbours 1 P at 1.52 Å, 1 Sb at 2.00 Å
O ×4 at 0.4143 0.9602 0.5844; neighbours 1 P at 1.48 Å, 2 Li at 1.92–2.11 Å
O ×4 at 0.3125 0.1712 0.6126; neighbours 1 P at 1.54 Å, 1 Li at 2.08 Å, 1 Sb at 2.11 Å
O ×4 at 0.9670 0.2998 0.6130; neighbours 1 P at 1.48 Å, 1 Sb at 2.34 Å
O ×4 at 0.9704 0.4925 0.6347; neighbours 2 P at 1.59 Å
O ×4 at 0.5569 0.7248 0.6380; neighbours 1 P at 1.45 Å
O ×4 at 0.8619 0.8838 0.6523; neighbours 1 P at 1.52 Å, 1 Sb at 2.17 Å, 1 Li at 2.41 Å
O ×4 at 0.2973 0.3972 0.6884; neighbours 2 P at 1.57–1.59 Å
O ×4 at 0.6772 0.3699 0.7472; neighbours 1 P at 1.48 Å
O ×4 at 0.5028 0.5447 0.6939; neighbours 2 P at 1.57–1.61 Å
O ×4 at 0.1294 0.1007 0.7255; neighbours 2 P at 1.58–1.62 Å
O ×4 at 0.7595 0.1147 0.6919; neighbours 1 P at 1.45 Å, 1 Li at 1.90 Å
Volume 229.5 Å³ per formula unit, formation energy -949 kcal/mol